## Mixtures of solids and their lowest-energy products at 0 K (calculated, from a machine-learned potential)

Fe2O3 + 2 Pr → 2 Fe + Pr2O3   -10.03 ± 0.14 eV
AsBr3 + PbBr2: no products of lower energy found
MoCl6 + 2 Sc → Mo + 2 ScCl3   -14.30 ± 0.18 eV

---

LiI + YI3: no products of lower energy found
ThCl4 + PdCl2: no products of lower energy found
Tl2S + Ir2S3: no products of lower energy found
MgCl2 + PmCl3: no products of lower energy found
WTe2 + Y2Te3: no products of lower energy found
FeBr3 + PrBr3: no products of lower energy found

---

Sc2Se3 + MnSe = Sc2MnSe4   -0.12 ± 0.2 eV
YbCl3 + Tl = TlCl + YbCl2   -0.44 ± 0.1 eV
V2O5 + H2O: no products of lower energy found
PbCl2 + 2 Rb = Pb + 2 RbCl   -5.32 ± 0.1 eV